## Crystal structure (calculated, ±0.03 eV per atom)

### Ca4PtO6
Space group R-3c (No. 167), 66 atoms in the conventional cell
Cell: a = 9.287 Å, c = 11.195 Å
Ca ×18; neighbours 8 O at 2.41–2.71 Å
Ca ×6; neighbours 6 O at 2.32 Å
Pt ×6; neighbours 6 O at 2.03 Å
O ×36; neighbours 1 Pt at 2.03 Å, 5 Ca at 2.32–2.71 Å
Volume 139.4 Å³ per formula unit, formation energy −28.80 eV per formula unit